Relaxed crystal structures (computed, ±0.03 eV/atom)

### Tl4ZrS4
Space group P-1 (No. 2), 45 atoms in the conventional cell
Cell: a = 8.992 Å, b = 8.996 Å, c = 15.411 Å, α = 105.17 °, β = 103.83 °, γ = 90.12 °
Zr ×2 at 0.6823 0.0172 0.5997; neighbours 6 S at 2.52–2.64 Å
Zr ×2 at 0.3076 0.1743 0.1993; neighbours 6 S at 2.52–2.65 Å
Zr ×1 at 0.5000 0.0000 0.0000; neighbours 6 S at 2.57–2.59 Å
Tl ×2 at 0.0804 0.0512 0.8002; neighbours 5 S at 2.82–3.29 Å
Tl ×2 at 0.7216 0.2226 0.4017; neighbours 5 S at 2.90–3.28 Å
Tl ×2 at 0.0866 0.2237 0.5977; neighbours 4 S at 2.82–3.13 Å
Tl ×2 at 0.4491 0.2257 0.7969; neighbours 5 S at 2.88–3.31 Å
Tl ×2 at 0.0941 0.3791 0.3922; neighbours 4 S at 2.88–3.26 Å
Tl ×2 at 0.7020 0.3927 0.1933; neighbours 4 S at 2.87–3.30 Å
Tl ×2 at 0.4608 0.4123 0.6004; neighbours 5 S at 2.82–3.23 Å
Tl ×2 at 0.0970 0.5797 0.2001; neighbours 4 S at 2.82–3.15 Å
Tl ×2 at 0.7214 0.6084 0.0011; neighbours 4 S at 2.83–3.27 Å
Tl ×2 at 0.1000 0.7709 0.0057; neighbours 5 S at 2.87–3.27 Å
S ×2 at 0.0485 0.0602 0.4033; neighbours 1 Zr at 2.53 Å, 5 Tl at 2.82–3.28 Å
S ×2 at 0.3925 0.0665 0.5792; neighbours 2 Zr at 2.58–2.60 Å, 4 Tl at 2.90–3.20 Å
S ×2 at 0.2295 0.0705 0.0198; neighbours 2 Zr at 2.58 Å, 4 Tl at 2.87–3.29 Å
S ×2 at 0.5824 0.0895 0.1795; neighbours 2 Zr at 2.59–2.65 Å, 4 Tl at 2.87–3.27 Å
S ×2 at 0.0342 0.2377 0.1958; neighbours 1 Zr at 2.52 Å, 5 Tl at 2.82–3.30 Å
S ×2 at 0.3859 0.2544 0.3791; neighbours 2 Zr at 2.59–2.64 Å, 4 Tl at 2.89–3.23 Å
S ×2 at 0.3779 0.4438 0.1956; neighbours 1 Zr at 2.52 Å, 5 Tl at 2.82–3.31 Å
S ×2 at 0.2490 0.7086 0.3951; neighbours 1 Zr at 2.52 Å, 5 Tl at 2.82–3.26 Å
S ×2 at 0.4292 0.7249 0.0028; neighbours 1 Zr at 2.57 Å, 5 Tl at 2.83–3.27 Å
S ×2 at 0.2633 0.9013 0.2219; neighbours 2 Zr at 2.58–2.61 Å, 4 Tl at 2.88–3.20 Å
Volume 233.1 Å³ per formula unit, formation energy -0.847 eV/atom

### Tl2ZrS3
Space group P2_1/m (No. 11), 12 atoms in the conventional cell
Cell: a = 7.848 Å, b = 3.746 Å, c = 10.262 Å, β = 97.39 °
Zr ×2 at 0.4115 0.7500 0.8357; neighbours 6 S at 2.46–2.67 Å
Tl ×2 at 0.0615 0.7500 0.1603; neighbours 6 S at 2.96–3.39 Å
Tl ×2 at 0.7480 0.7500 0.4992; neighbours 6 S at 2.95–3.43 Å
S ×2 at 0.1347 0.7500 0.6921; neighbours 1 Zr at 2.46 Å, 5 Tl at 2.95–3.40 Å
S ×2 at 0.4546 0.7500 0.2863; neighbours 2 Zr at 2.55 Å, 4 Tl at 2.96–3.43 Å
S ×2 at 0.6899 0.7500 0.0152; neighbours 3 Zr at 2.61–2.67 Å, 3 Tl at 3.10–3.39 Å
Volume 149.6 Å³ per formula unit, formation energy -1.091 eV/atom

### Tm2S3
Space group Ia-3 (No. 206), 80 atoms in the conventional cell
Cell: a = 12.513 Å
Tm ×24 at 0.7048 0.5000 0.2500; neighbours 6 S at 2.68–2.72 Å
Tm ×8 at 0.5000 0.5000 0.0000; neighbours 6 S at 2.69 Å
S ×48 at 0.6430 0.3670 0.0904; neighbours 4 Tm at 2.68–2.72 Å
Volume 122.4 Å³ per formula unit, formation energy -2.365 eV/atom
Same arrangement of atoms: Tb2N3, Pu2O3, Nd2O3, Yb2O3

### Tm5S7
Space group C2/m (No. 12), 24 atoms in the conventional cell
Cell: a = 12.600 Å, b = 3.758 Å, c = 11.424 Å, β = 104.77 °
Tm ×2 at 0.5000 0.5000 0.5000; neighbours 6 S at 2.64–2.70 Å
Tm ×4 at 0.3868 0.5000 0.0791; neighbours 6 S at 2.64–2.76 Å
Tm ×4 at 0.1978 0.5000 0.3113; neighbours 7 S at 2.69–2.90 Å
S ×2 at 0.0000 0.5000 0.0000; neighbours 4 Tm at 2.65 Å
S ×4 at 0.3415 0.0000 0.4490; neighbours 5 Tm at 2.70–2.90 Å
S ×4 at 0.0413 0.0000 0.2850; neighbours 4 Tm at 2.64–2.69 Å
S ×4 at 0.2404 0.5000 0.8537; neighbours 5 Tm at 2.70–2.90 Å
Volume 261.5 Å³ per formula unit, formation energy -2.367 eV/atom

* * *

Relaxed crystal structures (±3 kJ/mol per atom)

### TmS2
Space group P4/nmm (No. 129), 6 atoms in the conventional cell, origin choice 2
Cell: a = 3.797 Å, c = 7.778 Å
Tm ×2 at 0.7500 0.7500 0.7264
S ×2 at 0.7500 0.2500 0.0000
S ×2 at 0.7500 0.7500 0.3682
Volume 56.1 Å³ per formula unit, formation energy -550 kJ/mol

### Tm2S3
Space group I-42d (No. 122), 80 atoms in the conventional cell
Cell: a = 8.188 Å, c = 24.478 Å
Tm ×16 at 0.7385 0.6409 0.7118
Tm ×8 at 0.0000 0.0000 0.6643
Tm ×8 at 0.3829 0.7500 0.6250
S ×16 at 0.6847 0.9313 0.6433
S ×16 at 0.0627 0.6823 0.6848
S ×16 at 0.6762 0.9212 0.9823
Volume 102.6 Å³ per formula unit, formation energy -1117 kJ/mol